Relaxed crystal structures (computed, machine-learned potential, ±0.05 eV per atom)

### WTc2Ga
Space group Fm-3m (No. 225), 16 atoms in the conventional cell
Cell: a = 6.147 Å
Ga ×4 at 0.0000 0.0000 0.0000; neighbours 8 Tc at 2.66 Å, 6 W at 3.07 Å
Tc ×8 at 0.7500 0.2500 0.2500; neighbours 4 W at 2.66 Å, 4 Ga at 2.66 Å, 6 Tc at 3.07 Å
W ×4 at 0.0000 0.5000 0.0000; neighbours 8 Tc at 2.66 Å, 6 Ga at 3.07 Å
Volume 58.1 Å³ per formula unit, formation energy -0.70 eV per formula unit
Same arrangement of atoms: NbMnRu2, MgSmCd2, MnRu2Al, TaVMo2

---

### Zr2TcGa
Space group P4/mmm (No. 123), 4 atoms in the conventional cell
Cell: a = 4.585 Å, c = 3.414 Å
Zr ×2 at 0.5000 0.0000 0.5000; neighbours 4 Ga at 2.86 Å, 4 Tc at 2.86 Å, 6 Zr at 3.24–3.41 Å
Ga ×1 at 0.5000 0.5000 0.0000; neighbours 8 Zr at 2.86 Å, 4 Tc at 3.24 Å
Tc ×1 at 0.0000 0.0000 0.0000; neighbours 8 Zr at 2.86 Å, 4 Ga at 3.24 Å, 2 Tc at 3.41 Å
Volume 71.8 Å³ per formula unit, formation energy -2.09 eV per formula unit
Same arrangement of atoms: Ti2WAl, Y2OsCu, Hf2RhZn

---

### Ga3Te
Space group P6_3/mmc (No. 194), 8 atoms in the conventional cell
Cell: a = 6.402 Å, c = 5.060 Å
Ga ×6 at 0.3160 0.1580 0.7500; neighbours 2 Ga at 3.03 Å, 4 Te at 3.19 Å
Te ×2 at 0.6667 0.3333 0.2500; neighbours 12 Ga at 3.19 Å
Volume 89.8 Å³ per formula unit, formation energy 0.12 eV per formula unit
Same arrangement of atoms: CdSb3


Relaxed crystal structures (±3 kJ/mol per atom)

### Ga7Te10
Space group R32 (No. 155), 102 atoms in the conventional cell
Cell: a = 14.263 Å, c = 17.783 Å
Ga ×6 at 0.3333 0.6667 0.2360; neighbours 1 Ga at 2.46 Å, 3 Te at 2.66 Å
Ga ×18 at 0.0841 0.3367 0.0844; neighbours 4 Te at 2.56–2.67 Å
Ga ×18 at 0.4467 0.5864 0.4360; neighbours 4 Te at 2.57–2.66 Å
Te ×6 at 0.3333 0.6667 0.4993; neighbours 3 Ga at 2.65 Å
Te ×9 at 0.8307 0.8307 0.0000; neighbours 2 Ga at 2.56 Å
Te ×9 at 0.7427 0.0760 0.1667; neighbours 2 Ga at 2.57 Å
Te ×18 at 0.3844 0.5261 0.2947; neighbours 3 Ga at 2.64–2.66 Å
Te ×18 at 0.9685 0.4349 0.1038; neighbours 3 Ga at 2.64–2.67 Å
Volume 522.2 Å³ per formula unit, formation energy -680 kJ/mol
Same arrangement of atoms: In7Te10, Al7Te10

### GaTe
Space group P6_3/mmc (No. 194), 8 atoms in the conventional cell
Cell: a = 4.056 Å, c = 16.750 Å
Ga ×4 at 0.3333 0.6667 0.1773; neighbours 1 Ga at 2.44 Å, 3 Te at 2.66 Å
Te ×4 at 0.3333 0.6667 0.8981; neighbours 3 Ga at 2.66 Å
Volume 59.7 Å³ per formula unit
Same arrangement of atoms: GaSe, GaS

### TlGaTe2
Space group I4/mcm (No. 140), 16 atoms in the conventional cell
Cell: a = 8.337 Å, c = 6.819 Å
Tl ×4 at 0.0000 0.0000 0.7500; neighbours 2 Tl at 3.41 Å, 8 Te at 3.53 Å
Ga ×4 at 0.5000 0.0000 0.2500; neighbours 4 Te at 2.64 Å
Te ×8 at 0.6715 0.1715 0.0000; neighbours 2 Ga at 2.64 Å, 4 Tl at 3.53 Å
Volume 118.5 Å³ per formula unit, formation energy -164 kJ/mol
Same arrangement of atoms: NaGaTe2, KAlTe2, NaInTe2, NaAlTe2

### ZnGa2Te4
Space group I-4 (No. 82), 14 atoms in the conventional cell
Cell: a = 5.941 Å, c = 11.754 Å
Zn ×2 at 0.5000 0.5000 0.5000; neighbours 4 Te at 2.65 Å
Ga ×2 at 0.5000 0.5000 0.0000; neighbours 4 Te at 2.62 Å
Ga ×2 at 0.0000 0.5000 0.7500; neighbours 4 Te at 2.63 Å
Te ×8 at 0.2699 0.7655 0.8654; neighbours 2 Ga at 2.62 Å, 1 Zn at 2.65 Å
Volume 207.5 Å³ per formula unit, formation energy -329 kJ/mol
Same arrangement of atoms: ZnIn2Se4, HgGa2Se4, MnGa2Se4, HgIn2Te4

### Zn3Ga2Te6
Space group C2 (No. 5), 22 atoms in the conventional cell
Cell: a = 13.440 Å, b = 5.956 Å, c = 8.456 Å, β = 109.11 °
Zn ×4 at 0.8390 0.1699 0.6780; neighbours 4 Te at 2.61–2.65 Å
Zn ×2 at 0.0000 0.6373 0.5000; neighbours 4 Te at 2.60–2.69 Å
Ga ×4 at 0.8347 0.1775 0.1617; neighbours 4 Te at 2.59–2.66 Å
Te ×4 at 0.8450 0.8960 0.9263; neighbours 2 Ga at 2.63 Å, 1 Zn at 2.64 Å
Te ×4 at 0.0017 0.4365 0.7740; neighbours 1 Ga at 2.59 Å, 2 Zn at 2.60 Å
Te ×4 at 0.1663 0.9183 0.5833; neighbours 3 Zn at 2.65–2.69 Å, 1 Ga at 2.66 Å
Volume 319.8 Å³ per formula unit, formation energy -551 kJ/mol

### ZnGa2Te4
Space group I-4m2 (No. 119), 14 atoms in the conventional cell
Cell: a = 5.705 Å, c = 11.118 Å
Zn ×2 at 0.0000 0.0000 0.0000; neighbours 6 Te at 2.78–2.85 Å
Ga ×2 at 0.5000 0.5000 0.0000; neighbours 6 Te at 2.78–2.85 Å
Ga ×2 at 0.5000 0.0000 0.2500; neighbours 6 Te at 2.76–2.85 Å
Te ×4 at 0.5000 0.0000 0.0022; neighbours 3 Ga at 2.76–2.85 Å, 2 Zn at 2.85 Å
Te ×4 at 0.5000 0.5000 0.2499; neighbours 3 Ga at 2.78–2.85 Å, 1 Zn at 2.78 Å
Volume 180.9 Å³ per formula unit, formation energy -119 kJ/mol